## Crystal structures (computed, ±0.03 eV per atom)

### Mn6OF11
Space group P2_1 (No. 4), 36 atoms in the conventional cell
Cell: a = 5.818 Å, b = 4.791 Å, c = 15.914 Å, β = 90.58 °
Mn ×2 at 0.5836 0.9964 0.4155
Mn ×2 at 0.9049 0.9906 0.2431
Mn ×2 at 0.5736 0.0022 0.0704
Mn ×2 at 0.5874 0.9979 0.7546
Mn ×2 at 0.9188 0.9961 0.5860
Mn ×2 at 0.9040 0.9985 0.9197
O ×2 at 0.6133 0.7857 0.9746
F ×2 at 0.6414 0.7620 0.3049
F ×2 at 0.6415 0.7711 0.6423
F ×2 at 0.8302 0.7700 0.1314
F ×2 at 0.8583 0.7669 0.4740
F ×2 at 0.8767 0.7840 0.8052
F ×2 at 0.3431 0.7568 0.1416
F ×2 at 0.1387 0.7338 0.3051
F ×2 at 0.3565 0.7271 0.4734
F ×2 at 0.1476 0.7257 0.6448
F ×2 at 0.3815 0.7101 0.8184
F ×2 at 0.1301 0.7251 0.9709
Volume 221.8 Å³ per formula unit, formation energy -51.49 eV per formula unit

---

### Mn6O7F5
Space group P1 (No. 1), 18 atoms in the conventional cell
Cell: a = 4.625 Å, b = 5.594 Å, c = 7.486 Å, α = 84.54 °, β = 87.36 °, γ = 84.63 °
Mn ×1 at 0.5056 0.4930 0.0016
Mn ×1 at 0.5068 0.8289 0.6534
Mn ×1 at 0.5021 0.1689 0.3395
Mn ×1 at 0.0138 0.3326 0.6808
Mn ×1 at 0.9893 0.6623 0.3176
Mn ×1 at 0.9814 0.0131 0.0072
O ×1 at 0.8212 0.7323 0.0972
O ×1 at 0.7129 0.2096 0.1120
O ×1 at 0.6896 0.5336 0.7688
O ×1 at 0.7022 0.8718 0.4300
O ×1 at 0.3040 0.1228 0.5670
O ×1 at 0.3135 0.4662 0.2300
O ×1 at 0.1774 0.2706 0.9014
F ×1 at 0.8159 0.3626 0.4538
F ×1 at 0.7852 0.0244 0.7956
F ×1 at 0.2846 0.7955 0.8893
F ×1 at 0.1886 0.6357 0.5476
F ×1 at 0.2059 0.9761 0.2070
Volume 191.8 Å³ per formula unit, formation energy -40.06 eV per formula unit

---

### MnOF
Space group P1 (No. 1), 24 atoms in the conventional cell
Cell: a = 3.011 Å, b = 4.676 Å, c = 18.672 Å, α = 83.45 °, β = 89.07 °, γ = 88.11 °
Mn ×1 at 0.9650 0.9339 0.9970
Mn ×1 at 0.9999 0.9751 0.2492
Mn ×1 at 0.0134 0.0122 0.5007
Mn ×1 at 0.0235 0.0471 0.7517
Mn ×1 at 0.4929 0.4554 0.1233
Mn ×1 at 0.5068 0.4937 0.3750
Mn ×1 at 0.5202 0.5310 0.6265
Mn ×1 at 0.4766 0.5507 0.8739
O ×1 at 0.4371 0.7795 0.9490
O ×1 at 0.9898 0.6494 0.0752
O ×1 at 0.0174 0.7189 0.5771
O ×1 at 0.0033 0.6846 0.3261
O ×1 at 0.0156 0.7372 0.8239
O ×1 at 0.9967 0.2656 0.1728
O ×1 at 0.0103 0.3041 0.4247
O ×1 at 0.0216 0.3480 0.6783
F ×1 at 0.4809 0.7778 0.2031
F ×1 at 0.4955 0.8164 0.4542
F ×1 at 0.5293 0.8640 0.7037
F ×1 at 0.9385 0.2889 0.9233
F ×1 at 0.5053 0.1426 0.0438
F ×1 at 0.5195 0.1721 0.2960
F ×1 at 0.5325 0.2071 0.5485
F ×1 at 0.5083 0.2446 0.8032
Volume 32.6 Å³ per formula unit, formation energy -7.04 eV per formula unit

---

### Mn3OF6
Space group P-1 (No. 2), 20 atoms in the conventional cell
Cell: a = 5.494 Å, b = 6.619 Å, c = 7.602 Å, α = 72.53 °, β = 78.61 °, γ = 89.09 °
Mn ×2 at 0.6391 0.2849 0.0561
Mn ×2 at 0.0770 0.1388 0.7820
Mn ×2 at 0.2274 0.4515 0.3470
O ×2 at 0.1013 0.5988 0.1416
F ×2 at 0.2504 0.0012 0.0106
F ×2 at 0.3426 0.2222 0.2503
F ×2 at 0.8307 0.1642 0.2344
F ×2 at 0.3498 0.3108 0.5620
F ×2 at 0.8832 0.3205 0.5517
F ×2 at 0.5615 0.5869 0.1232
Volume 129.1 Å³ per formula unit, formation energy -25.79 eV per formula unit

---

### MnOF
Space group P2_1/m (No. 11), 6 atoms in the conventional cell
Cell: a = 3.198 Å, b = 3.728 Å, c = 5.651 Å, β = 97.34 °
Mn ×2 at 0.2224 0.7500 0.6684
O ×2 at 0.7695 0.7500 0.4111
F ×2 at 0.7240 0.7500 0.8774
Volume 33.4 Å³ per formula unit, formation energy -6.94 eV per formula unit

---

### Mn3O2F4
Space group P-1 (No. 2), 18 atoms in the conventional cell
Cell: a = 4.661 Å, b = 5.659 Å, c = 7.828 Å, α = 87.02 °, β = 87.38 °, γ = 89.30 °
Mn ×2 at 0.9545 0.1663 0.8255
Mn ×1 at 0.0000 0.5000 0.5000
Mn ×1 at 0.5000 0.0000 0.5000
Mn ×2 at 0.4738 0.3338 0.1836
O ×2 at 0.3244 0.0586 0.2887
O ×2 at 0.2113 0.5292 0.2900
F ×2 at 0.2578 0.7116 0.5962
F ×2 at 0.3116 0.3871 0.9255
F ×2 at 0.2146 0.8639 0.9243
F ×2 at 0.2272 0.2111 0.6051
Volume 103.0 Å³ per formula unit, formation energy -22.67 eV per formula unit


## Crystal structures (±0.7 kcal/mol per atom)

### MnOF
Space group P4_12_12 (No. 92), 12 atoms in the conventional cell
Cell: a = 4.529 Å, c = 6.173 Å
Mn ×4 at 0.4717 0.4717 0.0000; neighbours 3 O at 1.89–1.92 Å, 3 F at 1.93–2.12 Å
O ×4 at 0.6771 0.3229 0.7500; neighbours 3 Mn at 1.89–1.92 Å
F ×4 at 0.7262 0.2738 0.2500; neighbours 3 Mn at 1.93–2.12 Å
Volume 31.7 Å³ per formula unit, formation energy -163 kcal/mol

### Mn2O3F
Space group P2_1/c (No. 14), 24 atoms in the conventional cell
Cell: a = 5.342 Å, b = 4.519 Å, c = 9.863 Å, β = 97.03 °
Mn ×4 at 0.2543 0.0203 0.2615; neighbours 5 O at 1.80–1.95 Å, 1 F at 1.90 Å
Mn ×2 at 0.0000 0.0000 0.5000; neighbours 4 O at 1.91–1.94 Å, 2 F at 1.99 Å
Mn ×2 at 0.5000 0.0000 0.0000; neighbours 4 O at 1.91–1.96 Å, 2 F at 2.03 Å
O ×4 at 0.5219 0.3009 0.6778; neighbours 3 Mn at 1.91–1.96 Å
O ×4 at 0.2846 0.3146 0.9291; neighbours 3 Mn at 1.80–1.94 Å
O ×4 at 0.0181 0.3143 0.1751; neighbours 3 Mn at 1.90–1.95 Å
F ×4 at 0.7933 0.3305 0.4118; neighbours 3 Mn at 1.90–2.03 Å
Volume 59.1 Å³ per formula unit, formation energy -282 kcal/mol

### MnOF
Space group P1 (No. 1), 24 atoms in the conventional cell
Cell: a = 5.596 Å, b = 6.771 Å, c = 6.818 Å, α = 95.57 °, β = 92.73 °, γ = 92.15 °
Mn ×1 at 0.6578 0.3726 0.1273; neighbours 3 O at 1.87–1.98 Å, 3 F at 1.94–2.15 Å
Mn ×1 at 0.3440 0.1255 0.3708; neighbours 2 O at 1.82–1.91 Å, 4 F at 1.94–2.10 Å
Mn ×1 at 0.8533 0.8956 0.1338; neighbours 3 O at 1.87–1.92 Å, 3 F at 1.96–2.25 Å
Mn ×1 at 0.8487 0.3610 0.6094; neighbours 3 O at 1.91–1.95 Å, 3 F at 1.92–2.13 Å, 1 Mn at 2.79 Å
Mn ×1 at 0.1054 0.1432 0.8687; neighbours 3 O at 1.81–1.85 Å, 3 F at 1.94–1.98 Å, 1 Mn at 2.79 Å
Mn ×1 at 0.2086 0.6442 0.3696; neighbours 3 O at 1.99–2.08 Å, 3 F at 2.13–2.31 Å
Mn ×1 at 0.3617 0.6215 0.8852; neighbours 4 O at 1.87–2.04 Å, 2 F at 2.13–2.20 Å
Mn ×1 at 0.6423 0.8686 0.6619; neighbours 3 O at 1.83–1.95 Å, 3 F at 2.01–2.25 Å
O ×1 at 0.8888 0.1638 0.0663; neighbours 3 Mn at 1.85–1.98 Å
O ×1 at 0.6189 0.3043 0.3930; neighbours 3 Mn at 1.91–1.93 Å
O ×1 at 0.4136 0.5528 0.1428; neighbours 3 Mn at 1.87–2.03 Å
O ×1 at 0.8720 0.0943 0.6748; neighbours 3 Mn at 1.81–1.95 Å
O ×1 at 0.1052 0.3995 0.8152; neighbours 3 Mn at 1.81–2.04 Å
O ×1 at 0.1111 0.9290 0.3206; neighbours 3 Mn at 1.82–2.08 Å
O ×1 at 0.4009 0.6762 0.6250; neighbours 3 Mn at 1.83–1.99 Å
O ×1 at 0.6170 0.8271 0.9275; neighbours 3 Mn at 1.87–1.95 Å
F ×1 at 0.3629 0.1586 0.0704; neighbours 3 Mn at 1.94–2.15 Å
F ×1 at 0.3521 0.0908 0.6731; neighbours 3 Mn at 1.98–2.25 Å
F ×1 at 0.1267 0.3415 0.4065; neighbours 3 Mn at 1.94–2.13 Å
F ×1 at 0.8997 0.6148 0.1649; neighbours 3 Mn at 1.96–2.16 Å
F ×1 at 0.8834 0.6357 0.5660; neighbours 3 Mn at 1.92–2.31 Å
F ×1 at 0.6272 0.4052 0.8477; neighbours 3 Mn at 1.94–2.13 Å
F ×1 at 0.5922 0.9120 0.3749; neighbours 3 Mn at 2.01–2.25 Å
F ×1 at 0.1063 0.8619 0.9045; neighbours 3 Mn at 1.94–2.20 Å
Volume 32.1 Å³ per formula unit, formation energy -161 kcal/mol